# NdRSn in Pnma (No. 62): R = Ni, Pd and Pt (calculated, ±0.05 eV/atom)

| compound | a (Å) | b (Å) | c (Å) | volume per formula unit (Å³) | energy of formation (eV/atom) |
| --- | --- | --- | --- | --- | --- |
| NdNiSn | 7.382 | 4.551 | 7.557 | 63.5 | -0.768 |
| NdPdSn | 7.368 | 4.654 | 7.875 | 67.5 | -1.051 |
| NdPtSn | 7.331 | 4.594 | 7.935 | 66.8 | -1.166 |